# Relaxed crystal structures (calculated, from a machine-learned potential, ±0.03 eV per atom)

Na6In5Nb3Si6S6O48
Space group P1 (No. 1), 222 atoms in the conventional cell
Cell: a = 8.797 Å, b = 15.248 Å, c = 22.478 Å, α = 89.54 °, β = 89.28 °, γ = 89.84 °
Na: neighbours 6 to 8 O at 2.19–3.05 Å
Nb: neighbours 6 O at 1.81–2.37 Å
In: neighbours 6 O at 1.96–2.45 Å
Si: neighbours 4 O at 1.55–1.74 Å
S: neighbours 4 O at 1.44–1.53 Å
O: neighbours 0 to 1 Si at 1.55–1.74 Å, 0 to 1 In at 1.96–2.45 Å, 0 to 3 Na at 2.19–3.05 Å, 0 to 1 S at 1.44–1.53 Å, 0 to 1 Nb at 1.81–2.37 Å
Volume 1004.9 Å³ per formula unit, formation energy -166.81 eV per formula unit

Na2InNb3Si4S2O24
Space group P1 (No. 1), 108 atoms in the conventional cell
Cell: a = 8.745 Å, b = 8.761 Å, c = 22.323 Å, α = 89.34 °, β = 89.65 °, γ = 60.16 °
Na: neighbours 6 O at 2.25–2.99 Å
Nb: neighbours 6 O at 1.82–2.26 Å
In: neighbours 6 O at 1.98–2.37 Å
Si: neighbours 4 O at 1.56–1.70 Å
S: neighbours 4 O at 1.44–1.50 Å
O: neighbours 0 to 1 Si at 1.56–1.70 Å, 0 to 1 Nb at 1.82–2.26 Å, 0 to 1 S at 1.44–1.50 Å, 0 to 1 In at 1.98–2.37 Å, 0 to 1 Na at 2.25–2.99 Å
Volume 494.5 Å³ per formula unit, formation energy -90.86 eV per formula unit

Na14In4Nb4Si11SO48
Space group P1 (No. 1), 246 atoms in the conventional cell
Cell: a = 9.037 Å, b = 15.666 Å, c = 21.960 Å, α = 90.18 °, β = 90.13 °, γ = 90.05 °
Na: neighbours 5 to 8 O at 2.29–3.05 Å
Nb: neighbours 6 O at 1.83–2.26 Å
In: neighbours 6 O at 2.05–2.37 Å
Si: neighbours 4 O at 1.58–1.68 Å
S: neighbours 4 O at 1.46–1.49 Å
O: neighbours 0 to 1 S at 1.46–1.49 Å, 0 to 1 In at 2.05–2.37 Å, 0 to 3 Na at 2.29–3.05 Å, 0 to 1 Si at 1.58–1.68 Å, 0 to 1 Nb at 1.83–2.26 Å
Volume 1036.2 Å³ per formula unit, formation energy -216.85 eV per formula unit

Na2In4Nb4Si5S7O48
Space group P1 (No. 1), 210 atoms in the conventional cell
Cell: a = 8.665 Å, b = 14.961 Å, c = 22.552 Å, α = 89.95 °, β = 89.87 °, γ = 89.98 °
Na: neighbours 6 to 7 O at 2.29–2.94 Å
Nb: neighbours 6 O at 1.80–2.26 Å
In: neighbours 6 O at 1.98–2.31 Å
Si: neighbours 4 O at 1.56–1.73 Å
S: neighbours 4 O at 1.43–1.52 Å
O: neighbours 0 to 1 Si at 1.56–1.73 Å, 0 to 1 In at 1.98–2.31 Å, 0 to 1 Na at 2.29–2.94 Å, 0 to 1 Nb at 1.80–2.26 Å, 0 to 1 S at 1.43–1.52 Å
Volume 974.5 Å³ per formula unit, formation energy -153.16 eV per formula unit

Na10In2Nb6Si11SO48
Space group P1 (No. 1), 234 atoms in the conventional cell
Cell: a = 8.916 Å, b = 15.422 Å, c = 22.089 Å, α = 89.81 °, β = 89.78 °, γ = 89.86 °
Na: neighbours 5 to 9 O at 2.26–3.04 Å
Nb: neighbours 6 O at 1.84–2.28 Å
In: neighbours 6 O at 2.03–2.46 Å
Si: neighbours 4 O at 1.57–1.68 Å
S: neighbours 4 O at 1.45–1.49 Å
O: neighbours 0 to 1 S at 1.45–1.49 Å, 0 to 1 Nb at 1.84–2.28 Å, 0 to 1 Si at 1.57–1.68 Å, 0 to 3 Na at 2.26–3.04 Å, 0 to 1 In at 2.03–2.46 Å
Volume 1012.4 Å³ per formula unit, formation energy -213.06 eV per formula unit

Na2In3Nb5Si6S6O48
Space group P1 (No. 1), 210 atoms in the conventional cell
Cell: a = 8.701 Å, b = 15.126 Å, c = 22.593 Å, α = 89.96 °, β = 89.55 °, γ = 89.77 °
Na: neighbours 4 to 7 O at 2.27–3.05 Å
Nb: neighbours 6 O at 1.80–2.26 Å
In: neighbours 6 O at 1.95–2.35 Å
Si: neighbours 4 O at 1.55–1.71 Å
S: neighbours 4 O at 1.43–1.52 Å
O: neighbours 0 to 1 Si at 1.55–1.71 Å, 0 to 1 In at 1.95–2.35 Å, 0 to 1 Na at 2.27–3.05 Å, 0 to 1 S at 1.43–1.52 Å, 0 to 1 Nb at 1.80–2.26 Å
Volume 991.2 Å³ per formula unit, formation energy -161.81 eV per formula unit

Na6InNb3Si6O24
Space group P1 (No. 1), 40 atoms in the conventional cell
Cell: a = 8.929 Å, b = 8.937 Å, c = 8.954 Å, α = 119.92 °, β = 90.48 °, γ = 119.38 °
Na ×1 at 0.4960 0.4911 0.4898
Na ×1 at 0.9958 0.5031 0.9916
Na ×1 at 0.5836 0.9656 0.7534
Na ×1 at 0.3761 0.0013 0.2407
Na ×1 at 0.1300 0.3858 0.6192
Na ×1 at 0.8900 0.6449 0.4068
Nb ×1 at 0.6460 0.7895 0.3490
Nb ×1 at 0.8578 0.2108 0.1446
Nb ×1 at 0.3566 0.2169 0.6543
In ×1 at 0.1421 0.7909 0.8542
Si ×1 at 0.9631 0.0102 0.7500
Si ×1 at 0.0367 0.9913 0.2556
Si ×1 at 0.5403 0.2913 0.0538
Si ×1 at 0.2503 0.7060 0.4586
Si ×1 at 0.4665 0.7076 0.9519
Si ×1 at 0.7469 0.2935 0.5348
O ×1 at 0.4202 0.6944 0.4091
O ×1 at 0.7256 0.2953 0.0464
O ×1 at 0.5667 0.2923 0.5607
O ×1 at 0.2811 0.6921 0.9554
O ×1 at 0.1304 0.1587 0.7069
O ×1 at 0.9905 0.8411 0.7344
O ×1 at 0.8852 0.8700 0.3246
O ×1 at 0.9769 0.1287 0.2307
O ×1 at 0.5928 0.5035 0.2460
O ×1 at 0.0640 0.5161 0.2839
O ×1 at 0.4366 0.5119 0.7589
O ×1 at 0.9251 0.4619 0.7101
O ×1 at 0.4796 0.2811 0.8708
O ×1 at 0.2507 0.7046 0.6366
O ×1 at 0.5371 0.7034 0.1169
O ×1 at 0.7723 0.3012 0.3567
O ×1 at 0.3801 0.0926 0.0399
O ×1 at 0.2815 0.9247 0.5043
O ×1 at 0.6337 0.9284 0.9886
O ×1 at 0.6933 0.0613 0.4670
O ×1 at 0.7638 0.8708 0.5965
O ×1 at 0.9500 0.1676 0.9402
O ×1 at 0.2304 0.1690 0.4240
O ×1 at 0.0543 0.8297 0.0830
Volume 508.4 Å³ per formula unit, formation energy -111.73 eV per formula unit

Na6InNb3Si6O24
Space group P1 (No. 1), 120 atoms in the conventional cell
Cell: a = 8.958 Å, b = 8.960 Å, c = 22.010 Å, α = 89.72 °, β = 89.94 °, γ = 60.01 °
Na: neighbours 5 to 8 O at 2.28–3.03 Å
Nb: neighbours 6 O at 1.88–2.06 Å
In: neighbours 6 O at 2.05–2.20 Å
Si: neighbours 4 O at 1.58–1.67 Å
O: neighbours 1 Si at 1.58–1.67 Å, 0 to 1 In at 2.05–2.20 Å, 0 to 3 Na at 2.28–3.03 Å, 0 to 1 Nb at 1.88–2.06 Å
Volume 510.0 Å³ per formula unit, formation energy -111.67 eV per formula unit